Relaxed crystal structures (computed, ±5 kJ/mol per atom)

BC12ClF10
Space group P2_1/c (No. 14), 96 atoms in the conventional cell
Cell: a = 14.194 Å, b = 6.139 Å, c = 16.135 Å, β = 122.07 °
B ×4 at 0.7517 0.7297 0.8166; neighbours 2 C at 1.56 Å, 1 Cl at 1.75 Å
C ×4 at 0.9983 0.7658 0.6567; neighbours 1 F at 1.32 Å, 2 C at 1.39 Å
C ×4 at 0.1875 0.8604 0.7164; neighbours 1 F at 1.33 Å, 2 C at 1.38 Å
C ×4 at 0.6366 0.7515 0.7186; neighbours 2 C at 1.40 Å, 1 B at 1.56 Å
C ×4 at 0.9648 0.9646 0.6088; neighbours 1 F at 1.32 Å, 2 C at 1.39 Å
C ×4 at 0.8420 0.5630 0.8302; neighbours 2 C at 1.40 Å, 1 B at 1.56 Å
C ×4 at 0.5626 0.3291 0.8726; neighbours 1 F at 1.33 Å, 2 C at 1.38 Å
C ×4 at 0.6264 0.7252 0.6282; neighbours 1 F at 1.33 Å, 2 C at 1.38 Å
C ×4 at 0.5385 0.8042 0.7144; neighbours 1 F at 1.33 Å, 2 C at 1.38 Å
C ×4 at 0.9560 0.6073 0.8849; neighbours 1 F at 1.33 Å, 2 C at 1.39 Å
C ×4 at 0.5687 0.3012 0.9604; neighbours 1 F at 1.32 Å, 2 C at 1.38 Å
C ×4 at 0.5267 0.7504 0.5401; neighbours 1 F at 1.33 Å, 2 C at 1.38 Å
C ×4 at 0.1103 0.7131 0.7100; neighbours 1 F at 1.33 Å, 2 C at 1.38 Å
Cl ×4 at 0.7811 0.9049 0.9127; neighbours 1 B at 1.75 Å
F ×4 at 0.7145 0.6750 0.6233; neighbours 1 C at 1.33 Å
F ×4 at 0.1425 0.5214 0.7554; neighbours 1 C at 1.33 Å
F ×4 at 0.9941 0.7966 0.9316; neighbours 1 C at 1.33 Å
F ×4 at 0.5217 0.7752 0.9559; neighbours 1 C at 1.33 Å
F ×4 at 0.8581 0.4815 0.0583; neighbours 1 C at 1.32 Å
F ×4 at 0.5376 0.8258 0.7962; neighbours 1 C at 1.33 Å
F ×4 at 0.7062 0.3008 0.7305; neighbours 1 C at 1.33 Å
F ×4 at 0.9246 0.6276 0.6526; neighbours 1 C at 1.32 Å
F ×4 at 0.6645 0.1742 0.5441; neighbours 1 C at 1.32 Å
F ×4 at 0.6537 0.3804 0.8728; neighbours 1 C at 1.33 Å
Volume 297.9 Å³ per formula unit, formation energy -1842 kJ/mol

Ag2AsS2
Space group Pc (No. 7), 40 atoms in the conventional cell
Cell: a = 9.581 Å, b = 12.930 Å, c = 6.813 Å, β = 99.10 °
Ag ×2 at 0.7596 0.9029 0.0765; neighbours 4 S at 2.54–2.63 Å
Ag ×2 at 0.9604 0.5916 0.7744; neighbours 4 S at 2.55–2.68 Å
Ag ×2 at 0.3080 0.5915 0.3759; neighbours 4 S at 2.55–2.64 Å
Ag ×2 at 0.6471 0.6087 0.8750; neighbours 3 S at 2.52–2.64 Å, 1 As at 2.79 Å
Ag ×2 at 0.4327 0.8930 0.6008; neighbours 3 S at 2.49–2.60 Å, 1 As at 2.70 Å
Ag ×2 at 0.0413 0.7067 0.1975; neighbours 4 S at 2.44–3.05 Å
Ag ×2 at 0.1591 0.0068 0.8543; neighbours 2 S at 2.41–2.42 Å
Ag ×2 at 0.0394 0.8197 0.6278; neighbours 4 S at 2.40–3.24 Å
As ×2 at 0.6863 0.8123 0.5585; neighbours 2 S at 2.25 Å, 1 As at 2.50 Å, 1 Ag at 2.70 Å
As ×2 at 0.3843 0.8156 0.1495; neighbours 2 S at 2.22–2.28 Å, 1 As at 2.49 Å
As ×2 at 0.6902 0.6666 0.3173; neighbours 2 S at 2.22–2.25 Å, 1 As at 2.50 Å
As ×2 at 0.3729 0.6760 0.8952; neighbours 2 S at 2.23 Å, 1 As at 2.49 Å, 1 Ag at 2.79 Å
S ×2 at 0.8412 0.9199 0.4481; neighbours 1 As at 2.25 Å, 3 Ag at 2.46–2.62 Å
S ×2 at 0.2047 0.5806 0.0037; neighbours 1 As at 2.24 Å, 4 Ag at 2.58–2.74 Å
S ×2 at 0.8141 0.7567 0.8438; neighbours 1 As at 2.25 Å, 5 Ag at 2.52–3.05 Å
S ×2 at 0.2662 0.7446 0.6102; neighbours 1 As at 2.23 Å, 3 Ag at 2.40–2.61 Å
S ×2 at 0.1539 0.8679 0.0922; neighbours 1 As at 2.28 Å, 4 Ag at 2.41–3.24 Å
S ×2 at 0.4862 0.9322 0.9800; neighbours 1 As at 2.22 Å, 3 Ag at 2.49–2.63 Å
S ×2 at 0.9081 0.5994 0.3960; neighbours 1 As at 2.25 Å, 3 Ag at 2.44–2.68 Å
S ×2 at 0.5719 0.5640 0.4943; neighbours 1 As at 2.22 Å, 3 Ag at 2.52–2.64 Å
Volume 104.2 Å³ per formula unit, formation energy -75 kJ/mol

RbMg6Bi
Space group Pm (No. 6), 8 atoms in the conventional cell
Cell: a = 6.179 Å, b = 5.097 Å, c = 9.047 Å, β = 109.24 °
Rb ×1 at 0.1995 0.5000 0.4132; neighbours 2 Bi at 3.75 Å, 8 Mg at 3.94–4.09 Å, 2 Rb at 5.10 Å
Mg ×1 at 0.1757 0.5000 0.8532; neighbours 8 Mg at 3.05–3.27 Å, 1 Bi at 3.08 Å, 1 Rb at 4.03 Å
Mg ×1 at 0.6795 0.5000 0.8505; neighbours 8 Mg at 3.05–3.28 Å, 1 Bi at 3.08 Å, 1 Rb at 4.09 Å
Mg ×1 at 0.2854 0.0000 0.0938; neighbours 6 Mg at 2.96–3.27 Å, 2 Bi at 3.07 Å, 2 Rb at 4.02 Å
Mg ×1 at 0.8060 0.0000 0.0927; neighbours 6 Mg at 2.96–3.28 Å, 2 Bi at 3.07 Å, 2 Rb at 4.02 Å
Mg ×1 at 0.3860 0.0000 0.7646; neighbours 8 Mg at 3.08–3.24 Å, 2 Rb at 3.94 Å
Mg ×1 at 0.8886 0.0000 0.7693; neighbours 8 Mg at 3.05–3.14 Å
Bi ×1 at 0.5793 0.5000 0.1628; neighbours 6 Mg at 3.07 Å, 2 Rb at 3.75 Å
Volume 269.0 Å³ per formula unit, formation energy 39 kJ/mol

K2BiCPO7
Space group P2_1/m (No. 11), 24 atoms in the conventional cell
Cell: a = 5.889 Å, b = 7.030 Å, c = 9.761 Å, β = 91.87 °
K ×4 at 0.7369 0.4854 0.7830; neighbours 6 O at 2.61–2.81 Å
Bi ×2 at 0.1820 0.7500 0.6067; neighbours 6 O at 2.19–2.84 Å
P ×2 at 0.2539 0.2500 0.5868; neighbours 4 O at 1.51–1.57 Å
C ×2 at 0.2521 0.7500 0.8839; neighbours 3 O at 1.24–1.32 Å
O ×2 at 0.7347 0.2500 0.9896; neighbours 1 C at 1.24 Å, 2 K at 2.61 Å
O ×2 at 0.0544 0.7500 0.8154; neighbours 1 C at 1.32 Å, 1 Bi at 2.19 Å, 2 K at 2.65 Å
O ×2 at 0.4257 0.7500 0.8049; neighbours 1 C at 1.30 Å, 1 Bi at 2.37 Å, 2 K at 2.63 Å
O ×4 at 0.1363 0.0736 0.6477; neighbours 1 P at 1.55 Å, 1 Bi at 2.33 Å, 1 K at 2.77 Å
O ×2 at 0.8035 0.7500 0.5717; neighbours 1 P at 1.57 Å, 1 Bi at 2.24 Å, 2 K at 2.81 Å
O ×2 at 0.5086 0.2500 0.6110; neighbours 1 P at 1.51 Å, 2 K at 2.69 Å, 1 Bi at 2.84 Å
Volume 201.9 Å³ per formula unit, formation energy -2368 kJ/mol

MgCuTi3O8
Space group P1 (No. 1), 13 atoms in the conventional cell
Cell: a = 3.754 Å, b = 3.949 Å, c = 9.729 Å, α = 88.67 °, β = 89.97 °, γ = 89.91 °
Mg ×1 at 0.9984 0.2939 0.6152; neighbours 6 O at 1.98–2.43 Å
Ti ×1 at 0.0015 0.0359 0.0140; neighbours 6 O at 1.85–2.15 Å, 1 Ti at 2.88 Å
Ti ×1 at 0.5014 0.9070 0.7745; neighbours 6 O at 1.72–2.26 Å
Ti ×1 at 0.9954 0.4769 0.2454; neighbours 6 O at 1.88–2.08 Å, 1 Ti at 2.88 Å
Cu ×1 at 0.4986 0.7235 0.4430; neighbours 4 O at 1.87–1.95 Å
O ×1 at 0.0016 0.0005 0.7985; neighbours 3 Ti at 1.93–2.10 Å, 1 Mg at 2.10 Å
O ×1 at 0.4994 0.4779 0.2745; neighbours 2 Ti at 1.88–1.91 Å, 1 Cu at 1.92 Å
O ×1 at 0.4989 0.0433 0.5816; neighbours 1 Cu at 1.87 Å, 1 Ti at 1.94 Å, 2 Mg at 2.15 Å
O ×1 at 0.0001 0.4959 0.0456; neighbours 3 Ti at 1.85–2.15 Å
O ×1 at 0.9991 0.5877 0.4478; neighbours 2 Cu at 1.95 Å, 1 Mg at 1.98 Å, 1 Ti at 2.03 Å
O ×1 at 0.5009 0.9842 0.9755; neighbours 3 Ti at 1.92–1.99 Å
O ×1 at 0.5052 0.4762 0.7500; neighbours 2 Ti at 1.72–2.26 Å, 2 Mg at 2.39–2.43 Å
O ×1 at 0.9998 0.9970 0.2080; neighbours 3 Ti at 1.89–2.08 Å
Volume 144.2 Å³ per formula unit, formation energy -3491 kJ/mol

TmSnGe
Space group Cmcm (No. 63), 12 atoms in the conventional cell
Cell: a = 4.194 Å, b = 15.923 Å, c = 4.003 Å
Tm ×4 at 0.5000 0.0944 0.7500; neighbours 6 Ge at 2.97–3.16 Å, 4 Sn at 3.18–3.25 Å, 6 Tm at 3.61–4.19 Å
Sn ×4 at 0.0000 0.2444 0.7500; neighbours 4 Sn at 2.90 Å, 4 Tm at 3.18–3.25 Å
Ge ×4 at 0.5000 0.4457 0.7500; neighbours 2 Ge at 2.64 Å, 6 Tm at 2.97–3.16 Å
Volume 66.8 Å³ per formula unit, formation energy -200 kJ/mol

* * *

Relaxed crystal structures (±0.05 eV/atom)

V2OF5
Space group P1 (No. 1), 24 atoms in the conventional cell
Cell: a = 5.372 Å, b = 7.973 Å, c = 8.012 Å, α = 119.68 °, β = 92.24 °, γ = 92.65 °
V ×1; neighbours 4 F at 1.76–2.03 Å, 2 O at 2.05–2.11 Å
V ×1; neighbours 5 F at 1.88–1.98 Å, 1 O at 2.16 Å, 1 V at 2.65 Å
V ×1; neighbours 2 O at 1.62–1.66 Å, 4 F at 1.90–2.31 Å, 1 V at 2.79 Å
V ×1; neighbours 6 F at 1.76–2.03 Å
V ×1; neighbours 1 O at 1.69 Å, 5 F at 1.89–2.00 Å, 1 V at 2.65 Å
V ×1; neighbours 6 F at 1.92–2.39 Å, 1 O at 2.04 Å, 1 V at 2.79 Å
O ×1; neighbours 2 V at 1.62–2.05 Å
O ×1; neighbours 2 V at 1.66–2.04 Å
O ×1; neighbours 3 V at 1.69–2.16 Å
F ×1; neighbours 1 V at 1.76 Å
F ×1; neighbours 2 V at 1.90–2.06 Å
F ×1; neighbours 2 V at 1.88–2.01 Å
F ×1; neighbours 2 V at 1.89–2.00 Å
F ×1; neighbours 2 V at 1.88–1.96 Å
F ×1; neighbours 1 V at 1.76 Å
F ×1; neighbours 2 V at 1.94–1.98 Å
F ×1; neighbours 2 V at 1.91–1.99 Å
F ×1; neighbours 3 V at 2.00–2.39 Å
F ×1; neighbours 2 V at 1.91–1.98 Å
F ×1; neighbours 2 V at 1.92 Å
F ×1; neighbours 2 V at 1.89–1.95 Å
F ×1; neighbours 2 V at 1.89–1.91 Å
F ×1; neighbours 3 V at 2.02–2.31 Å
F ×1; neighbours 2 V at 1.92–2.00 Å
Volume 99.0 Å³ per formula unit, formation energy -2.843 eV/atom

YCd
Space group Pm-3m (No. 221), 2 atoms in the conventional cell
Cell: a = 3.708 Å
Y ×1; neighbours 8 Cd at 3.21 Å, 6 Y at 3.71 Å
Cd ×1; neighbours 8 Y at 3.21 Å
Volume 51.0 Å³ per formula unit, formation energy -0.384 eV/atom
Same arrangement of atoms: NdAs, PuAs, YbHg, ThSb